## BaSrGdNbO6 polymorphs (calculated, machine-learned potential, ±6 kJ/mol)

A) P222, 147.0 Å³ per formula unit, relative energy 2.5 kJ/mol; a = 8.344 Å, b = 8.392 Å, c = 8.396 Å
   Ba: 12 O at 2.71–3.40 Å
   Sr: 8 to 12 O at 2.53–3.34 Å
   Gd: 6 O at 2.25–2.27 Å
   Nb: 6 O at 1.97–2.00 Å
   O: 1 Nb at 1.97–2.00 Å, 1 Gd at 2.25–2.27 Å, 1 to 3 Ba at 2.71–3.40 Å, 1 to 3 Sr at 2.53–3.34 Å

B) F-43m, 149.5 Å³ per formula unit, relative energy 34.1 kJ/mol; a = 8.424 Å
   Ba: 12 O at 2.98 Å
   Sr: 12 O at 2.98 Å
   Gd: 6 O at 2.23 Å
   Nb: 6 O at 1.98 Å
   O: 1 Nb at 1.98 Å, 1 Gd at 2.23 Å, 2 Sr at 2.98 Å, 2 Ba at 2.98 Å

C) P-1, 146.7 Å³ per formula unit, relative energy 0.0 kJ/mol; a = 5.921 Å, b = 5.924 Å, c = 8.363 Å, α = 89.7 °, β = 89.8 °, γ = 89.6 °
   Ba: 12 O at 2.70–3.51 Å
   Sr: 12 O at 2.55–3.38 Å
   Gd: 6 O at 2.26–2.28 Å
   Nb: 6 O at 1.98–2.00 Å
   O: 1 Nb at 1.98–2.00 Å, 1 Gd at 2.26–2.28 Å, 2 Sr at 2.55–3.38 Å, 2 Ba at 2.70–3.51 Å